## Mixtures of solids and their lowest-energy products at 0 K (calculated, from a machine-learned potential)

WBr6 + NaBr: no products of lower energy found
ThI4 + Fe: no products of lower energy found
MoCl4 + TaCl5: no products of lower energy found
BaSe + In: no products of lower energy found

---

WBr4 + 4 K -> W + 4 KBr
Formation energies (kJ/mol): WBr4 -250; K 0; W 0; KBr -387.
ΔE = 1×(0) + 4×(-387) − 1×(-250) − 4×(0) = -1298 ± 17 kJ/mol

PuO2 + HgO: no products of lower energy found

22 USe3 + 13 Re -> 13 ReSe2 + 2 U11Se20
Formation energies (kJ/mol): USe3 -482.4; Re 0.0; ReSe2 -129.6; U11Se20 -4836.8.
ΔE = 13×(-129.6) + 2×(-4836.8) − 22×(-482.4) − 13×(0.0) ≈ -746 ± 150 kJ/mol

---

## Crystal structures of MgW2Br4O4 (±7 kJ/mol)

A) Pm, 250.6 Å³ per formula unit, energy above the lowest 12.4 kJ/mol
   Mg: 4 O at 2.25 Å, 4 Br at 2.88 Å
   W: 4 O at 1.86–1.99 Å, 2 Br at 2.43–2.64 Å
   Br: 1 W at 2.43–2.64 Å, 0 to 2 Mg at 2.88 Å
   O: 2 W at 1.86–1.99 Å, 0 to 2 Mg at 2.25 Å

B) Pm, 249.9 Å³ per formula unit, energy above the lowest 12.5 kJ/mol
   Mg: 4 O at 2.26 Å, 4 Br at 2.88 Å
   W: 4 O at 1.86–1.99 Å, 2 Br at 2.43–2.64 Å
   Br: 1 W at 2.43–2.64 Å, 0 to 2 Mg at 2.88 Å
   O: 2 W at 1.86–1.99 Å, 0 to 2 Mg at 2.26 Å

C) P-1, 224.8 Å³ per formula unit, energy above the lowest 0.0 kJ/mol
   Mg: 6 Br at 2.55–2.87 Å
   W: 4 O at 1.81–2.01 Å, 2 Br at 2.54–2.69 Å
   Br: 1 W at 2.54–2.69 Å, 1 to 2 Mg at 2.55–2.87 Å
   O: 2 W at 1.81–2.01 Å